# Mixtures of solids and their lowest-energy products at 0 K (computed)

CsI + Mg: no products of lower energy found
MgBr2 + IrBr3: no products of lower energy found
Cr2Te3 + SnTe: no products of lower energy found
NiBr2 + TiBr4: no products of lower energy found
MnS + Sn: no products of lower energy found
BeI2 + ZrI4: no products of lower energy found
Sc2O3 + P2O5 = 2 ScPO4   −4.04 ± 0.2 eV
BaCl2 + Sm: no products of lower energy found
Y2S3 + Er = ErS + 2 YS   −1.48 ± 0.2 eV
8 P2S3 + 4 TiS2 = P4S3 + P4S5 + 4 TiP2S6   −0.66 ± 0.9 eV